MoFeSi polymorphs (computed, machine-learned potential, ±7 meV/atom)

a) Amm2, 37.3 Å³ per formula unit, relative energy 0 meV/atom; a = 7.697 Å, b = 4.833 Å, c = 8.015 Å
   Fe (0.500, 0.500, 0.332): 4 Fe at 2.27–2.41 Å, 2 Si at 2.34 Å, 6 Mo at 2.75–2.81 Å
   Fe (0.500, 0.741, 0.089): 4 Fe at 2.27–2.50 Å, 2 Si at 2.33 Å, 6 Mo at 2.73–2.76 Å
   Fe (0.000, 0.500, 0.650): 6 Si at 2.28–2.34 Å, 6 Mo at 2.81–2.85 Å
   Si (0.000, 0.259, 0.904): 4 Si at 2.33–2.50 Å, 2 Fe at 2.34 Å, 6 Mo at 2.69–2.81 Å
   Si (0.259, 0.500, 0.511): 4 Fe at 2.28–2.34 Å, 2 Si at 2.50 Å, 6 Mo at 2.66–2.81 Å
   Mo (0.813, 0.500, 0.167): 7 Si at 2.69–2.81 Å, 5 Fe at 2.75–2.81 Å, 4 Mo at 2.80–2.95 Å
   Mo (0.686, 0.500, 0.839): 5 Si at 2.66–2.81 Å, 7 Fe at 2.73–2.85 Å, 4 Mo at 2.80–2.95 Å

b) Amm2, 37.2 Å³ per formula unit, relative energy 17 meV/atom; a = 7.473 Å, b = 4.788 Å, c = 8.308 Å
   Fe (0.242, 0.500, 0.502): 4 Si at 2.29–2.36 Å, 2 Fe at 2.40 Å, 6 Mo at 2.79–2.82 Å
   Fe (0.500, 0.256, 0.912): 4 Fe at 2.34–2.45 Å, 2 Si at 2.35–2.44 Å, 6 Mo at 2.75–2.82 Å
   Si (0.500, 0.500, 0.666): 6 Fe at 2.35–2.44 Å, 6 Mo at 2.77–2.79 Å
   Si (0.000, 0.246, 0.586): 2 Fe at 2.29 Å, 4 Si at 2.36–2.43 Å, 6 Mo at 2.67–2.76 Å
   Si (0.000, 0.000, 0.833): 2 Fe at 2.29 Å, 4 Si at 2.37–2.43 Å, 6 Mo at 2.68–2.74 Å
   Mo (0.308, 0.000, 0.667): 5 Si at 2.67–2.79 Å, 7 Fe at 2.77–2.82 Å, 4 Mo at 2.87–2.94 Å
   Mo (0.179, 0.500, 0.833): 4 Mo at 2.67–2.94 Å, 7 Si at 2.73–2.77 Å, 5 Fe at 2.75–2.82 Å